# Sm5G3 (P6_3/mcm), G = Si, Ge, Sn and Pb (calculated, machine-learned potential, ±0.05 eV per atom)

| compound | a (Å) | c (Å) | volume per formula unit (Å³) | G–Sm distance (Å) | formation energy from the elements (eV per formula unit) |
| --- | --- | --- | --- | --- | --- |
| Sm5Si3 | 8.599 | 6.413 | 205.3 | 2.95 | -5.51 |
| Sm5Ge3 | 8.648 | 6.455 | 209.0 | 2.97 | -6.79 |
| Sm5Sn3 | 9.112 | 6.581 | 236.6 | 3.13 | -6.80 |
| Sm5Pb3 | 9.160 | 6.626 | 240.7 | 3.15 | -6.05 |


# J3Sm (P6_3/mmc), J = Nd, Pm, Eu, Gd, Tb, Dy, Ho, Er, Tm, Yb and Lu

{"compound": "Nd3Sm", "a (Å)": "7.243", "c (Å)": "5.830", "volume per formula unit (Å³)": "132.4", "shortest distance from J (Å)": "3.58", "energy of formation (eV per formula unit)": "0.06"}
{"compound": "Pm3Sm", "a (Å)": "7.207", "c (Å)": "5.799", "volume per formula unit (Å³)": "130.4", "shortest distance from J (Å)": "3.57", "energy of formation (eV per formula unit)": "0.05"}
{"compound": "Eu3Sm", "a (Å)": "8.111", "c (Å)": "6.576", "volume per formula unit (Å³)": "187.4", "shortest distance from J (Å)": "4.03", "energy of formation (eV per formula unit)": "0.28"}
{"compound": "Gd3Sm", "a (Å)": "7.218", "c (Å)": "5.772", "volume per formula unit (Å³)": "130.2", "shortest distance from J (Å)": "3.56", "energy of formation (eV per formula unit)": "0.03"}
{"compound": "Tb3Sm", "a (Å)": "7.158", "c (Å)": "5.712", "volume per formula unit (Å³)": "126.7", "shortest distance from J (Å)": "3.52", "energy of formation (eV per formula unit)": "0.02"}
{"compound": "Dy3Sm", "a (Å)": "7.116", "c (Å)": "5.674", "volume per formula unit (Å³)": "124.4", "shortest distance from J (Å)": "3.50", "energy of formation (eV per formula unit)": "0.02"}
{"compound": "Ho3Sm", "a (Å)": "7.104", "c (Å)": "5.649", "volume per formula unit (Å³)": "123.5", "shortest distance from J (Å)": "3.48", "energy of formation (eV per formula unit)": "0.02"}
{"compound": "Er3Sm", "a (Å)": "7.091", "c (Å)": "5.633", "volume per formula unit (Å³)": "122.7", "shortest distance from J (Å)": "3.47", "energy of formation (eV per formula unit)": "0.01"}
{"compound": "Tm3Sm", "a (Å)": "7.073", "c (Å)": "5.622", "volume per formula unit (Å³)": "121.8", "shortest distance from J (Å)": "3.47", "energy of formation (eV per formula unit)": "0.01"}
{"compound": "Yb3Sm", "a (Å)": "7.497", "c (Å)": "6.094", "volume per formula unit (Å³)": "148.3", "shortest distance from J (Å)": "3.71", "energy of formation (eV per formula unit)": "0.22"}
{"compound": "Lu3Sm", "a (Å)": "7.080", "c (Å)": "5.588", "volume per formula unit (Å³)": "121.3", "shortest distance from J (Å)": "3.45", "energy of formation (eV per formula unit)": "0.05"}


# SmG (Fm-3m), G = P, As, Sb and Bi (±5 kJ/mol per atom)

| compound | a (Å) | volume per formula unit (Å³) | G–Sm distance (Å) | energy of formation (kJ/mol) |
| --- | --- | --- | --- | --- |
| SmP | 5.759 | 47.7 | 2.88 | -337 |
| SmAs | 5.895 | 51.2 | 2.95 | -332 |
| SmSb | 6.244 | 60.9 | 3.12 | -269 |
| SmBi | 6.341 | 63.7 | 3.17 | -228 |


# Z3Sm (I4/mmm), Z = Na, K and Rb (±0.05 eV/atom)

compound,a (Å),c (Å),volume per formula unit (Å³),shortest distance from Z (Å),energy of formation (eV/atom)
Na3Sm,5.414,11.147,163.4,3.83,0.143
K3Sm,6.344,13.063,262.9,4.49,0.211
Rb3Sm,6.739,13.402,304.4,4.75,0.228


# Sm2AgL (Fm-3m), L = Ga, In and Tl (±0.05 eV per atom)

- Sm2AgGa: a 7.281 Å, volume per formula unit 96.5 Å³, L–Sm distance 3.15 Å, energy of formation -1.87 eV per formula unit
- Sm2AgIn: a 7.486 Å, volume per formula unit 104.9 Å³, L–Sm distance 3.24 Å, energy of formation -1.75 eV per formula unit
- Sm2AgTl: a 7.504 Å, volume per formula unit 105.6 Å³, L–Sm distance 3.25 Å, energy of formation -1.67 eV per formula unit


# Crystal structure

### SmAg
Space group Pm-3m (No. 221), 2 atoms in the conventional cell
Cell: a = 3.665 Å
Sm ×1 at 0.0000 0.0000 0.0000; neighbours 8 Ag at 3.17 Å, 6 Sm at 3.66 Å
Ag ×1 at 0.5000 0.5000 0.5000; neighbours 8 Sm at 3.17 Å
Volume 49.2 Å³ per formula unit, formation energy -0.52 eV per formula unit


# Polymorphs of Ag2Sm2O5 (±7 meV/atom)

1) Cc, 132.7 Å³ per formula unit, energy above the lowest 0 meV/atom
   Sm: 6 O at 2.16–3.14 Å
   Ag: 4 to 6 O at 1.97–2.58 Å
   O: 2 Ag at 1.97–2.58 Å, 2 to 3 Sm at 2.16–3.14 Å
2) P1, 124.0 Å³ per formula unit, energy above the lowest 18 meV/atom
   Sm: 7 O at 2.20–2.90 Å
   Ag: 5 to 7 O at 2.04–2.74 Å
   O: 2 to 3 Ag at 2.04–2.74 Å, 2 to 4 Sm at 2.20–2.90 Å


# SmAg2X (Fm-3m), X = Zn, Cd and Hg (±0.05 eV per atom)

{"compound": "SmAg2Zn", "a (Å)": "6.857", "X–Ag distance (Å)": "2.97", "formation energy from the elements (eV per formula unit)": "-0.78"}
{"compound": "SmAg2Cd", "a (Å)": "6.979", "X–Ag distance (Å)": "3.02", "formation energy from the elements (eV per formula unit)": "-1.08"}
{"compound": "SmAg2Hg", "a (Å)": "6.946", "X–Ag distance (Å)": "3.01", "formation energy from the elements (eV per formula unit)": "-1.25"}